Crystal structures (computed, from a machine-learned potential, ±0.05 eV/atom)

### MgMo2O7
Space group P2_1 (No. 4), 20 atoms in the conventional cell
Cell: a = 6.805 Å, b = 6.514 Å, c = 7.252 Å, β = 102.70 °
Mg ×2 at 0.0313 0.0998 0.1003; neighbours 5 O at 1.99–2.21 Å
Mo ×2 at 0.9068 0.1093 0.6551; neighbours 4 O at 1.71–1.85 Å
Mo ×2 at 0.4432 0.7009 0.7667; neighbours 4 O at 1.69–1.92 Å
O ×2 at 0.5217 0.4572 0.2058; neighbours 1 Mo at 1.69 Å
O ×2 at 0.0185 0.7902 0.1583; neighbours 1 Mo at 1.78 Å, 2 Mg at 2.07–2.21 Å
O ×2 at 0.3300 0.0706 0.1455; neighbours 1 Mo at 1.75 Å, 1 Mg at 2.00 Å
O ×2 at 0.0840 0.3814 0.2201; neighbours 1 Mo at 1.73 Å, 1 Mg at 2.03 Å
O ×2 at 0.7456 0.1217 0.1208; neighbours 1 Mo at 1.74 Å, 1 Mg at 1.99 Å
O ×2 at 0.6557 0.1520 0.4979; neighbours 2 Mo at 1.85–1.92 Å
O ×2 at 0.0769 0.0918 0.5142; neighbours 1 Mo at 1.71 Å
Volume 156.8 Å³ per formula unit, formation energy -2.134 eV/atom

### InOF2
Space group P4/mmm (No. 123), 4 atoms in the conventional cell
Cell: a = 4.134 Å, c = 4.227 Å
In ×1 at 0.5000 0.5000 0.0000; neighbours 4 F at 2.07 Å, 2 O at 2.11 Å
O ×1 at 0.5000 0.5000 0.5000; neighbours 2 In at 2.11 Å
F ×2 at 0.5000 0.0000 0.0000; neighbours 2 In at 2.07 Å
Volume 72.2 Å³ per formula unit, formation energy -1.818 eV/atom

### FeHO2
Space group Pnma (No. 62), 16 atoms in the conventional cell
Cell: a = 8.842 Å, b = 3.013 Å, c = 5.094 Å
Fe ×4 at 0.6507 0.2500 0.8881; neighbours 6 O at 1.93–2.11 Å
H ×4 at 0.5666 0.2500 0.3629; neighbours 1 O at 0.98 Å
O ×4 at 0.2390 0.2500 0.9573; neighbours 3 Fe at 1.93–1.96 Å
O ×4 at 0.5001 0.2500 0.2090; neighbours 1 H at 0.98 Å, 3 Fe at 2.07–2.11 Å
Volume 33.9 Å³ per formula unit, formation energy -1.499 eV/atom

### LiVGe2O6
Space group P2_1/c (No. 14), 40 atoms in the conventional cell
Cell: a = 9.595 Å, b = 8.704 Å, c = 5.369 Å, β = 103.90 °
Li ×4 at 0.7554 0.4895 0.5395; neighbours 6 O at 2.05–2.39 Å
V ×4 at 0.7517 0.6570 0.0410; neighbours 6 O at 1.91–2.10 Å
Ge ×4 at 0.9466 0.3404 0.1812; neighbours 4 O at 1.72–1.76 Å
Ge ×4 at 0.5464 0.3430 0.7601; neighbours 4 O at 1.71–1.76 Å
O ×4 at 0.6182 0.5223 0.8261; neighbours 1 Ge at 1.71 Å, 1 V at 1.91 Å, 1 Li at 2.27 Å
O ×4 at 0.1347 0.3329 0.2475; neighbours 1 Ge at 1.75 Å, 2 V at 2.06–2.10 Å, 1 Li at 2.06 Å
O ×4 at 0.6408 0.8344 0.8244; neighbours 1 Ge at 1.75 Å, 2 V at 2.06 Å, 1 Li at 2.07 Å
O ×4 at 0.8666 0.5041 0.2594; neighbours 1 Ge at 1.72 Å, 1 V at 1.93 Å, 1 Li at 2.05 Å
O ×4 at 0.6175 0.2907 0.4996; neighbours 2 Ge at 1.75 Å, 1 Li at 2.16 Å
O ×4 at 0.8882 0.1878 0.3473; neighbours 2 Ge at 1.76 Å, 1 Li at 2.39 Å
Volume 108.8 Å³ per formula unit, formation energy -2.229 eV/atom

### MgMo2W2Te4S4
Space group P-3m1 (No. 164), 13 atoms in the conventional cell
Cell: a = 3.390 Å, c = 35.096 Å
Mg ×1 at 0.0000 0.0000 0.0000; neighbours 6 S at 2.55 Å
Te ×2 at 0.3333 0.6667 0.3308; neighbours 3 W at 2.70 Å
Te ×2 at 0.6667 0.3333 0.7749; neighbours 3 W at 2.70 Å
Mo ×2 at 0.3333 0.6667 0.0943; neighbours 6 S at 2.43–2.58 Å
W ×2 at 0.3333 0.6667 0.7220; neighbours 6 Te at 2.70 Å, 6 W at 3.39 Å
S ×2 at 0.3333 0.6667 0.9535; neighbours 3 Mg at 2.55 Å, 3 Mo at 2.58 Å
S ×2 at 0.6667 0.3333 0.1355; neighbours 3 Mo at 2.43 Å
Volume 349.3 Å³ per formula unit, formation energy -0.407 eV/atom

### Na2CoCl4
Space group Pnma (No. 62), 28 atoms in the conventional cell
Cell: a = 13.528 Å, b = 7.980 Å, c = 6.377 Å
Na ×4 at 0.0000 0.0000 0.0000; neighbours 6 Cl at 2.76–2.80 Å
Na ×4 at 0.7297 0.7500 0.0102; neighbours 6 Cl at 2.73–2.85 Å
Co ×4 at 0.9078 0.7500 0.5882; neighbours 4 Cl at 2.26–2.29 Å
Cl ×8 at 0.3334 0.9758 0.7586; neighbours 1 Co at 2.28 Å, 3 Na at 2.77–2.85 Å
Cl ×4 at 0.0911 0.2500 0.7662; neighbours 1 Co at 2.26 Å, 3 Na at 2.78–2.81 Å
Cl ×4 at 0.4370 0.2500 0.2321; neighbours 1 Co at 2.29 Å, 3 Na at 2.73–2.76 Å
Volume 172.1 Å³ per formula unit, formation energy -1.673 eV/atom


NbP
Space group I4_1md (No. 109), 8 atoms in the conventional cell
Cell: a = 3.326 Å, c = 11.351 Å
Nb ×4 at 0.5000 0.5000 0.2500
P ×4 at 0.0000 0.0000 0.1674
Volume 31.4 Å³ per formula unit, formation energy -1.105 eV/atom

Mg2Fe2O5
Space group Pbam (No. 55), 18 atoms in the conventional cell
Cell: a = 7.337 Å, b = 10.209 Å, c = 3.240 Å
Mg ×4 at 0.9077 0.3723 0.5000
Fe ×4 at 0.8067 0.1052 0.0000
O ×2 at 0.0000 0.0000 0.0000
O ×4 at 0.6383 0.7808 0.0000
O ×4 at 0.8316 0.5623 0.5000
Volume 121.3 Å³ per formula unit, formation energy -2.164 eV/atom

K2TlIrF6
Space group Fm-3m (No. 225), 40 atoms in the conventional cell
Cell: a = 9.078 Å
K ×8 at 0.2500 0.7500 0.2500
Tl ×4 at 0.0000 0.0000 0.0000
Ir ×4 at 0.0000 0.0000 0.5000
F ×24 at 0.0000 0.0000 0.7204
Volume 187.0 Å³ per formula unit, formation energy -2.121 eV/atom

ReCl3
Space group R-3m (No. 166), 72 atoms in the conventional cell
Cell: a = 10.147 Å, c = 20.133 Å
Re ×18 at 0.4132 0.8264 0.9401
Cl ×18 at 0.1762 0.3524 0.9425
Cl ×18 at 0.2274 0.7726 0.2773
Cl ×18 at 0.5610 0.4390 0.1694
Volume 99.7 Å³ per formula unit, formation energy -0.757 eV/atom

BaSrPdF6
Space group Aea2 (No. 41), 36 atoms in the conventional cell
Cell: a = 5.928 Å, b = 5.937 Å, c = 16.921 Å
Ba ×4 at 0.5000 0.0000 0.6638
Sr ×4 at 0.5000 0.5000 0.8398
Pd ×4 at 0.5000 0.0000 0.9960
F ×8 at 0.2482 0.2567 0.7570
F ×8 at 0.3368 0.6629 0.5796
F ×8 at 0.6664 0.8339 0.9136
Volume 148.9 Å³ per formula unit, formation energy -3.262 eV/atom

Bi2Pt3Se2
Space group I2_13 (No. 199), 28 atoms in the conventional cell
Cell: a = 8.470 Å
Bi ×8 at 0.7331 0.2669 0.7669
Pt ×12 at 0.7500 0.5437 0.0000
Se ×8 at 0.9644 0.0356 0.5356
Volume 151.9 Å³ per formula unit, formation energy -0.242 eV/atom

Rb3Zn3Mo4O16
Space group P1 (No. 1), 52 atoms in the conventional cell
Cell: a = 9.992 Å, b = 9.992 Å, c = 10.293 Å, α = 111.57 °, β = 109.22 °, γ = 106.38 °
Rb ×1 at 0.5966 0.8472 0.2497
Rb ×1 at 0.8809 0.6299 0.7493
Rb ×1 at 0.2843 0.4130 0.6518
Rb ×1 at 0.7583 0.1312 0.8466
Rb ×1 at 0.1301 0.7538 0.3745
Rb ×1 at 0.3798 0.2561 0.1274
Zn ×1 at 0.1087 0.3584 0.2489
Zn ×1 at 0.3809 0.1322 0.7511
Zn ×1 at 0.2100 0.8907 0.1283
Zn ×1 at 0.7629 0.5822 0.3712
Zn ×1 at 0.6564 0.7972 0.9129
Zn ×1 at 0.8843 0.2428 0.5869
Mo ×1 at 0.9904 0.0340 0.2767
Mo ×1 at 0.7328 0.5112 0.0048
Mo ×1 at 0.5061 0.2275 0.4956
Mo ×1 at 0.9957 0.9884 0.6855
Mo ×1 at 0.7574 0.2136 0.2232
Mo ×1 at 0.1992 0.4961 0.9963
Mo ×1 at 0.3046 0.8122 0.8159
Mo ×1 at 0.4993 0.7020 0.5026
O ×1 at 0.7974 0.9931 0.1086
O ×1 at 0.6586 0.5938 0.8876
O ×1 at 0.7058 0.2700 0.6119
O ×1 at 0.1532 0.2101 0.3102
O ×1 at 0.8510 0.0476 0.6052
O ×1 at 0.8848 0.1889 0.3914
O ×1 at 0.8993 0.3417 0.1884
O ×1 at 0.0660 0.4190 0.7913
O ×1 at 0.5850 0.3115 0.9243
O ×1 at 0.4431 0.7464 0.8954
O ×1 at 0.3877 0.1622 0.5777
O ×1 at 0.6262 0.7733 0.7076
O ×1 at 0.0253 0.8712 0.1454
O ×1 at 0.9464 0.7825 0.5608
O ×1 at 0.7269 0.3806 0.3546
O ×1 at 0.2449 0.7001 0.1204
O ×1 at 0.7816 0.6302 0.2069
O ×1 at 0.2219 0.8862 0.9397
O ×1 at 0.4222 0.0734 0.2938
O ×1 at 0.5799 0.6245 0.3789
O ×1 at 0.1986 0.1370 0.7735
O ×1 at 0.3662 0.9281 0.7290
O ×1 at 0.1363 0.3681 0.0695
O ×1 at 0.2980 0.5655 0.4284
O ×1 at 0.0162 0.9919 0.4312
O ×1 at 0.8963 0.4989 0.9900
O ×1 at 0.5089 0.4055 0.5091
O ×1 at 0.9765 0.9904 0.8457
O ×1 at 0.5601 0.0844 0.0703
O ×1 at 0.3774 0.5026 0.0086
O ×1 at 0.1467 0.6335 0.6545
O ×1 at 0.4933 0.8680 0.4907
Volume 400.9 Å³ per formula unit, formation energy -2.008 eV/atom

Rb5FeO4
Space group Pmn2_1 (No. 31), 20 atoms in the conventional cell
Cell: a = 8.530 Å, b = 7.247 Å, c = 7.047 Å
Rb ×4 at 0.6883 0.0522 0.9164
Rb ×4 at 0.2847 0.6260 0.7342
Rb ×2 at 0.0000 0.2531 0.7452
Fe ×2 at 0.0000 0.8324 0.0117
O ×2 at 0.0000 0.8512 0.7417
O ×2 at 0.5000 0.9142 0.6050
O ×4 at 0.6912 0.2785 0.5936
Volume 217.8 Å³ per formula unit, formation energy -1.468 eV/atom